# Crystal structures (calculated, ±1.2 kcal/mol per atom)

EuLuO3
Space group R3 (No. 146), 15 atoms in the conventional cell
Cell: a = 5.580 Å, c = 8.082 Å
Eu ×3; neighbours 6 O at 2.30–2.38 Å
Lu ×3; neighbours 6 O at 2.17–2.30 Å
O ×9; neighbours 2 Lu at 2.17–2.30 Å, 2 Eu at 2.30–2.38 Å
Volume 72.7 Å³ per formula unit, formation energy -402 kcal/mol

EuLu2S4
Space group I-42d (No. 122), 28 atoms in the conventional cell
Cell: a = 8.332 Å, c = 8.286 Å
Eu ×4; neighbours 8 S at 2.84–3.05 Å
Lu ×8; neighbours 8 S at 2.67–3.10 Å
S ×16; neighbours 4 Lu at 2.67–3.10 Å, 2 Eu at 2.84–3.05 Å
Volume 143.8 Å³ per formula unit, formation energy -377 kcal/mol

MgEu3
Space group Pm-3m (No. 221), 4 atoms in the conventional cell
Cell: a = 5.424 Å
Eu ×3; neighbours 4 Mg at 3.84 Å, 8 Eu at 3.84 Å
Mg ×1; neighbours 12 Eu at 3.84 Å
Volume 159.6 Å³ per formula unit, formation energy 0 kcal/mol

Mg2Eu
Space group P6_3/mmc (No. 194), 12 atoms in the conventional cell
Cell: a = 6.339 Å, c = 10.231 Å
Eu ×4; neighbours 12 Mg at 3.66–3.71 Å, 4 Eu at 3.86 Å
Mg ×2; neighbours 6 Mg at 3.15 Å, 6 Eu at 3.71 Å
Mg ×6; neighbours 6 Mg at 3.15–3.18 Å, 6 Eu at 3.66–3.71 Å
Volume 89.0 Å³ per formula unit, formation energy -9 kcal/mol